## Crystal structures (calculated, from a machine-learned potential, ±0.05 eV per atom)

### Sm5Bi3
Space group Pnma (No. 62), 32 atoms in the conventional cell
Cell: a = 12.298 Å, b = 9.696 Å, c = 8.366 Å
Sm ×8; neighbours 5 Bi at 3.12–3.60 Å, 10 Sm at 3.44–4.69 Å
Sm ×4; neighbours 5 Bi at 3.22–3.29 Å, 10 Sm at 3.44–4.87 Å
Sm ×4; neighbours 6 Bi at 3.20–3.59 Å, 12 Sm at 3.59–4.86 Å
Sm ×4; neighbours 5 Bi at 3.12–3.44 Å, 12 Sm at 3.56–4.86 Å
Bi ×8; neighbours 9 Sm at 3.28–3.60 Å
Bi ×4; neighbours 8 Sm at 3.12–3.59 Å
Volume 249.4 Å³ per formula unit, formation energy −7.68 eV per formula unit

### La2Ni12P5
Space group P2_1/m (No. 11), 38 atoms in the conventional cell
Cell: a = 10.905 Å, b = 3.676 Å, c = 13.139 Å, β = 107.93 °
La ×2; neighbours 7 P at 3.08–3.13 Å, 14 Ni at 3.21–3.67 Å, 2 La at 3.68 Å
La ×2; neighbours 14 Ni at 2.99–3.49 Å, 4 P at 3.00–3.02 Å, 2 La at 3.68 Å
Ni ×2; neighbours 2 P at 2.32 Å, 9 Ni at 2.41–2.63 Å, 1 La at 3.40 Å
Ni ×2; neighbours 2 P at 2.28 Å, 9 Ni at 2.37–2.73 Å, 1 La at 3.39 Å
Ni ×2; neighbours 3 P at 2.25–2.30 Å, 6 Ni at 2.49–2.63 Å, 3 La at 3.24–3.33 Å
Ni ×2; neighbours 3 P at 2.27–2.30 Å, 6 Ni at 2.49–2.63 Å, 3 La at 3.24–3.33 Å
Ni ×2; neighbours 2 P at 2.18–2.29 Å, 8 Ni at 2.49–2.94 Å, 2 La at 2.99 Å
Ni ×2; neighbours 2 P at 2.19–2.29 Å, 8 Ni at 2.46–2.76 Å, 2 La at 3.01 Å
Ni ×2; neighbours 4 P at 2.22–2.40 Å, 5 Ni at 2.49–2.60 Å, 3 La at 3.21–3.49 Å
Ni ×2; neighbours 4 P at 2.20–2.41 Å, 5 Ni at 2.49–2.62 Å, 3 La at 3.26–3.67 Å
Ni ×2; neighbours 3 P at 2.20–2.33 Å, 6 Ni at 2.49–2.76 Å, 3 La at 3.13–3.35 Å
Ni ×2; neighbours 3 P at 2.19–2.31 Å, 6 Ni at 2.49–2.94 Å, 3 La at 3.20–3.48 Å
Ni ×2; neighbours 3 P at 2.14–2.32 Å, 7 Ni at 2.37–2.60 Å, 2 La at 3.19–3.45 Å
Ni ×2; neighbours 3 P at 2.18–2.31 Å, 7 Ni at 2.41–2.64 Å, 2 La at 3.15–3.42 Å
P ×2; neighbours 7 Ni at 2.18–2.41 Å, 2 La at 3.13 Å
P ×2; neighbours 7 Ni at 2.18–2.32 Å, 2 La at 3.08 Å
P ×2; neighbours 6 Ni at 2.29 Å, 3 La at 3.02–3.08 Å
P ×2; neighbours 7 Ni at 2.14–2.40 Å, 2 La at 3.00 Å
P ×2; neighbours 7 Ni at 2.19–2.32 Å, 2 La at 3.11 Å
Volume 250.6 Å³ per formula unit, formation energy −13.88 eV per formula unit

### Pd2CuIn
Space group Fm-3m (No. 225), 16 atoms in the conventional cell
Cell: a = 6.187 Å
In ×4; neighbours 8 Pd at 2.68 Å, 6 Cu at 3.09 Å
Cu ×4; neighbours 8 Pd at 2.68 Å, 6 In at 3.09 Å
Pd ×8; neighbours 4 Cu at 2.68 Å, 4 In at 2.68 Å, 6 Pd at 3.09 Å
Volume 59.2 Å³ per formula unit, formation energy −2.07 eV per formula unit

### AlAsO6
Space group Pbca (No. 61), 64 atoms in the conventional cell
Cell: a = 8.734 Å, b = 9.651 Å, c = 9.805 Å
Al ×8; neighbours 6 O at 1.79–2.22 Å
As ×8; neighbours 4 O at 1.66–1.68 Å
O ×8; neighbours 1 As at 1.67 Å, 1 Al at 1.83 Å
O ×8; neighbours 1 As at 1.66 Å, 1 Al at 1.80 Å
O ×8; neighbours 1 As at 1.68 Å, 1 Al at 1.80 Å
O ×8; neighbours 1 Al at 2.22 Å
O ×8; neighbours 1 Al at 2.08 Å
O ×8; neighbours 1 As at 1.66 Å, 1 Al at 1.79 Å
Volume 103.3 Å³ per formula unit, formation energy −8.50 eV per formula unit

### Rb2InGaBr6
Space group Fm-3m (No. 225), 40 atoms in the conventional cell
Cell: a = 11.086 Å
Rb ×8; neighbours 12 Br at 3.92 Å
In ×4; neighbours 6 Br at 2.65 Å
Ga ×4; neighbours 6 Br at 2.89 Å
Br ×24; neighbours 1 In at 2.65 Å, 1 Ga at 2.89 Å, 4 Rb at 3.92 Å
Volume 340.6 Å³ per formula unit, formation energy −13.23 eV per formula unit

### Mg2CeYNi8
Space group R3m (No. 160), 36 atoms in the conventional cell
Cell: a = 4.948 Å, c = 24.228 Å
Ce ×3; neighbours 12 Ni at 2.90 Å, 4 Mg at 3.04 Å, 6 Ce at 4.95 Å
Y ×3; neighbours 12 Ni at 2.90 Å, 4 Mg at 3.00 Å
Mg ×3; neighbours 12 Ni at 2.87–2.92 Å, 3 Y at 3.02 Å, 1 Ce at 3.06 Å
Mg ×3; neighbours 12 Ni at 2.88–2.92 Å, 1 Y at 3.00 Å, 3 Ce at 3.04 Å
Ni ×9; neighbours 6 Ni at 2.45–2.50 Å, 2 Ce at 2.90 Å, 1 Y at 2.90 Å, 3 Mg at 2.92 Å
Ni ×9; neighbours 6 Ni at 2.44–2.50 Å, 3 Mg at 2.87 Å, 1 Ce at 2.90 Å, 2 Y at 2.91 Å
Ni ×3; neighbours 6 Ni at 2.45–2.50 Å, 3 Mg at 2.89 Å, 3 Y at 2.90 Å
Ni ×3; neighbours 6 Ni at 2.44–2.50 Å, 3 Mg at 2.90 Å, 3 Ce at 2.90 Å
Volume 171.2 Å³ per formula unit, formation energy −4.59 eV per formula unit

---

## Crystal structures (±0.05 eV/atom)

### CaMg2
Space group P6_3/mmc (No. 194), 6 atoms in the conventional cell
Cell: a = 3.577 Å, c = 16.101 Å
Ca ×2; neighbours 6 Mg at 3.48 Å, 6 Ca at 3.58 Å
Mg ×4; neighbours 3 Mg at 3.21 Å, 3 Ca at 3.48 Å
Volume 89.2 Å³ per formula unit, formation energy 0.097 eV/atom

---

### Mg3CoH32B8P8O52
Space group P1 (No. 1), 104 atoms in the conventional cell
Cell: a = 7.703 Å, b = 8.158 Å, c = 14.585 Å, α = 90.06 °, β = 90.03 °, γ = 90.60 °
Mg: neighbours 6 O at 2.03–2.18 Å
Co: neighbours 6 O at 2.04–2.19 Å
B: neighbours 4 O at 1.44–1.48 Å
P: neighbours 4 O at 1.50–1.55 Å
H: neighbours 1 O at 0.96–0.99 Å
O: neighbours 0 to 1 B at 1.44–1.48 Å, 0 to 1 P at 1.50–1.55 Å, 0 to 2 H at 0.96–0.99 Å, 0 to 1 Mg at 2.03–2.18 Å, 0 to 1 Co at 2.04–2.19 Å
Volume 916.6 Å³ per formula unit, formation energy -1.976 eV/atom

---

### Hg2Sb2O7
Space group Fd-3m (No. 227), 88 atoms in the conventional cell
Cell: a = 10.312 Å
Hg ×16; neighbours 8 O at 2.23–2.60 Å
Sb ×16; neighbours 6 O at 1.96 Å
O ×48; neighbours 2 Sb at 1.96 Å, 2 Hg at 2.60 Å
O ×8; neighbours 4 Hg at 2.23 Å
Volume 137.1 Å³ per formula unit, formation energy -1.278 eV/atom
Same arrangement of atoms: Cd2Ta2O7, Gd2Ru2O7, Ce2Zr2O7, Cd2Ru2O7

---

### Li4Mn5O12
Space group C2/c (No. 15), 84 atoms in the conventional cell
Cell: a = 8.075 Å, b = 8.071 Å, c = 12.767 Å, β = 108.05 °
Li ×8; neighbours 4 O at 1.90–1.99 Å
Li ×4; neighbours 4 O at 1.88–1.95 Å
Li ×4; neighbours 6 O at 2.02–2.07 Å
Mn ×8; neighbours 6 O at 1.83–1.94 Å
Mn ×8; neighbours 6 O at 1.82–1.99 Å, 1 Mn at 2.82 Å
Mn ×4; neighbours 6 O at 1.88–1.92 Å, 2 Mn at 2.82 Å
O ×8; neighbours 3 Mn at 1.93 Å, 1 Li at 1.94 Å
O ×8; neighbours 2 Mn at 1.82–1.89 Å, 2 Li at 1.91–2.02 Å
O ×8; neighbours 2 Mn at 1.85 Å, 2 Li at 1.88–2.07 Å
O ×8; neighbours 3 Mn at 1.92 Å, 1 Li at 1.95 Å
O ×8; neighbours 2 Mn at 1.83–1.88 Å, 2 Li at 1.90–2.02 Å
O ×8; neighbours 3 Mn at 1.91–1.99 Å, 1 Li at 1.99 Å
Volume 197.8 Å³ per formula unit, formation energy -2.073 eV/atom

---

### CeZr2O6
Space group P-3m1 (No. 164), 9 atoms in the conventional cell
Cell: a = 3.675 Å, c = 8.897 Å
Ce ×1; neighbours 8 O at 2.28–2.36 Å
Zr ×2; neighbours 8 O at 2.13–2.23 Å
O ×2; neighbours 3 Zr at 2.23 Å, 1 Ce at 2.36 Å
O ×2; neighbours 1 Zr at 2.20 Å, 3 Ce at 2.28 Å
O ×2; neighbours 4 Zr at 2.13–2.23 Å
Volume 104.0 Å³ per formula unit, formation energy -3.748 eV/atom
Same arrangement of atoms: CeTh2O6

---

### NbV2Os
Space group Fm-3m (No. 225), 16 atoms in the conventional cell
Cell: a = 6.130 Å
Nb ×4; neighbours 8 V at 2.65 Å, 6 Os at 3.06 Å
V ×8; neighbours 4 Os at 2.65 Å, 4 Nb at 2.65 Å, 6 V at 3.06 Å
Os ×4; neighbours 8 V at 2.65 Å, 6 Nb at 3.06 Å
Volume 57.6 Å³ per formula unit, formation energy -0.296 eV/atom
Same arrangement of atoms: ScPd2Pb, Ho2IrAg, NbRu2Al, ZrPd2Ga

---

### Bi2I2O
Space group P-1 (No. 2), 5 atoms in the conventional cell
Cell: a = 3.174 Å, b = 3.468 Å, c = 14.913 Å, α = 89.85 °, β = 89.23 °, γ = 89.70 °
Bi ×2; neighbours 1 O at 2.06 Å, 1 I at 3.39 Å
I ×2; neighbours 2 I at 3.17 Å, 1 Bi at 3.39 Å
O ×1; neighbours 2 Bi at 2.06 Å
Volume 164.1 Å³ per formula unit, formation energy -0.112 eV/atom

---

### CaCo2Pb2La2Sb2O12
Space group P1 (No. 1), 21 atoms in the conventional cell
Cell: a = 5.814 Å, b = 5.948 Å, c = 9.299 Å, α = 82.22 °, β = 78.98 °, γ = 83.65 °
Ca ×1; neighbours 5 O at 2.18–2.86 Å
La ×1; neighbours 9 O at 2.37–3.38 Å, 1 Sb at 3.27 Å
La ×1; neighbours 7 O at 2.25–3.21 Å
Co ×1; neighbours 5 O at 1.95–2.32 Å
Co ×1; neighbours 5 O at 1.92–2.19 Å
Sb ×1; neighbours 3 O at 1.97–1.99 Å
Sb ×1; neighbours 6 O at 1.93–2.05 Å, 1 La at 3.27 Å
Pb ×1; neighbours 4 O at 2.15–2.73 Å
Pb ×1; neighbours 6 O at 2.29–2.88 Å
O ×1; neighbours 1 Sb at 2.02 Å, 1 Ca at 2.35 Å, 1 La at 2.44 Å, 1 Pb at 2.44 Å
O ×1; neighbours 1 Sb at 1.97 Å, 1 Co at 2.05 Å, 1 La at 2.52 Å, 1 Pb at 2.88 Å
O ×1; neighbours 1 Sb at 1.95 Å, 1 Co at 2.01 Å, 2 La at 2.54–3.38 Å, 1 Pb at 2.84 Å
O ×1; neighbours 1 Co at 1.95 Å, 1 Pb at 2.15 Å, 1 La at 2.35 Å
O ×1; neighbours 1 Sb at 1.93 Å, 1 Co at 2.01 Å, 1 La at 2.47 Å
O ×1; neighbours 1 Co at 2.19 Å, 1 Ca at 2.23 Å, 1 Pb at 2.29 Å, 1 La at 2.37 Å
O ×1; neighbours 1 Sb at 2.03 Å, 1 Co at 2.24 Å, 1 Pb at 2.45 Å, 2 La at 2.62–2.71 Å
O ×1; neighbours 1 Sb at 1.97 Å, 1 Co at 2.14 Å, 1 Ca at 2.36 Å, 1 La at 2.54 Å
O ×1; neighbours 1 Sb at 2.05 Å, 1 Pb at 2.28 Å, 2 La at 2.59–2.61 Å
O ×1; neighbours 1 Sb at 1.99 Å, 1 Co at 2.13 Å, 1 Pb at 2.40 Å, 1 La at 2.75 Å, 1 Ca at 2.86 Å
O ×1; neighbours 1 Sb at 1.99 Å, 1 Co at 2.32 Å, 2 La at 2.49–3.21 Å, 2 Pb at 2.73–2.80 Å
O ×1; neighbours 1 Co at 1.92 Å, 1 Ca at 2.18 Å, 1 La at 2.25 Å
Volume 311.6 Å³ per formula unit, formation energy -2.016 eV/atom